Relaxed crystal structure (computed, ±0.05 eV/atom)

### KMg6La
Space group Amm2 (No. 38), 16 atoms in the conventional cell
Cell: a = 5.324 Å, b = 7.045 Å, c = 12.237 Å
K ×2 at 0.0000 0.0000 0.4177
La ×2 at 0.5000 0.5000 0.5831
Mg ×2 at 0.0000 0.5000 0.4120
Mg ×4 at 0.0000 0.7441 0.1695
Mg ×2 at 0.5000 0.0000 0.6012
Mg ×4 at 0.5000 0.2756 0.3248
Volume 229.5 Å³ per formula unit, formation energy 0.062 eV/atom